## Crystal structures (computed, ±0.03 eV per atom)

LiCuS
Space group I4/mmm (No. 139), 24 atoms in the conventional cell
Cell: a = 10.151 Å, c = 4.705 Å
Li ×8 at 0.5000 0.1515 0.0000; neighbours 4 S at 2.41–2.55 Å
Cu ×8 at 0.1498 0.8502 0.0000; neighbours 2 S at 2.15 Å
S ×8 at 0.5000 0.2009 0.5000; neighbours 2 Cu at 2.15 Å, 4 Li at 2.41–2.55 Å
Volume 60.6 Å³ per formula unit, formation energy -2.53 eV per formula unit

LiCuS
Space group Pnma (No. 62), 12 atoms in the conventional cell
Cell: a = 7.850 Å, b = 3.927 Å, c = 5.596 Å
Li ×4 at 0.6291 0.7500 0.4918; neighbours 4 S at 2.36–2.41 Å
Cu ×4 at 0.6133 0.7500 0.9844; neighbours 4 S at 2.39–2.49 Å
S ×4 at 0.8716 0.7500 0.2430; neighbours 4 Li at 2.36–2.41 Å, 4 Cu at 2.39–2.49 Å
Volume 43.1 Å³ per formula unit, formation energy -2.69 eV per formula unit

Li3CuS2
Space group R-3c (No. 167), 36 atoms in the conventional cell
Cell: a = 6.547 Å, c = 15.451 Å
Li ×18 at 0.7269 0.7269 0.2500; neighbours 4 S at 2.49–2.55 Å
Cu ×6 at 0.6667 0.3333 0.3333; neighbours 2 S at 2.13 Å
S ×12 at 0.3333 0.6667 0.0290; neighbours 1 Cu at 2.13 Å, 6 Li at 2.49–2.55 Å
Volume 95.6 Å³ per formula unit, formation energy -6.94 eV per formula unit